# Crystal structures (computed, ±4 kJ/mol per atom)

### Zn3BPO7
Space group P-6 (No. 174), 72 atoms in the conventional cell
Cell: a = 8.417 Å, c = 12.982 Å
Zn ×6 at 0.3171 0.3289 0.1142
Zn ×6 at 0.0064 0.3354 0.2559
Zn ×6 at 0.6458 0.0067 0.6176
B ×2 at 0.0000 0.0000 0.1946
B ×2 at 0.6667 0.3333 0.7158
B ×2 at 0.3333 0.6667 0.7235
P ×3 at 0.9895 0.3534 0.0000
P ×3 at 0.0143 0.3109 0.5000
O ×3 at 0.1903 0.3975 0.0000
O ×6 at 0.9551 0.4328 0.0985
O ×3 at 0.8523 0.1461 0.0000
O ×6 at 0.0994 0.2850 0.4014
O ×3 at 0.8100 0.1698 0.5000
O ×3 at 0.0443 0.5072 0.5000
O ×6 at 0.1018 0.1878 0.1957
O ×6 at 0.7446 0.2226 0.7147
O ×6 at 0.4531 0.8527 0.7264
Volume 132.7 Å³ per formula unit, formation energy -2650 kJ/mol

---

### PaBO3
Space group R3m (No. 160), 15 atoms in the conventional cell
Cell: a = 5.013 Å, c = 8.176 Å
Pa ×3 at 0.3333 0.6667 0.2200
B ×3 at 0.3333 0.6667 0.7746
O ×9 at 0.5095 0.0190 0.4463
Volume 59.3 Å³ per formula unit, formation energy -1378 kJ/mol

---

### Pb2B2O5
Space group P1 (No. 1), 27 atoms in the conventional cell
Cell: a = 6.918 Å, b = 7.172 Å, c = 7.786 Å, α = 76.21 °, β = 76.66 °, γ = 74.00 °
B ×1 at 0.2166 0.0948 0.4936
B ×1 at 0.2104 0.1003 0.1696
B ×1 at 0.8911 0.2868 0.0155
B ×1 at 0.7301 0.5801 0.8071
B ×1 at 0.8769 0.2494 0.7084
B ×1 at 0.1744 0.7958 0.4074
Pb ×1 at 0.6878 0.9387 0.0122
Pb ×1 at 0.2523 0.8900 0.8688
Pb ×1 at 0.4386 0.4259 0.1814
Pb ×1 at 0.8787 0.4975 0.3373
Pb ×1 at 0.7012 0.0210 0.4999
Pb ×1 at 0.3495 0.4089 0.6748
O ×1 at 0.3495 0.1090 0.6100
O ×1 at 0.7321 0.1252 0.7412
O ×1 at 0.7177 0.2002 0.1066
O ×1 at 0.6150 0.7677 0.7790
O ×1 at 0.8077 0.5041 0.9641
O ×1 at 0.9945 0.2055 0.8520
O ×1 at 0.1995 0.8873 0.5359
O ×1 at 0.3589 0.0821 0.0034
O ×1 at 0.0122 0.2283 0.5313
O ×1 at 0.3052 0.1459 0.3037
O ×1 at 0.1535 0.9068 0.2391
O ×1 at 0.1696 0.6020 0.4482
O ×1 at 0.0328 0.2636 0.1372
O ×1 at 0.5878 0.3703 0.4179
O ×1 at 0.7638 0.4612 0.6822
Volume 118.3 Å³ per formula unit, formation energy -1790 kJ/mol

---

### Pb3B10O20
Space group Cc (No. 9), 132 atoms in the conventional cell
Cell: a = 9.287 Å, b = 16.673 Å, c = 8.399 Å, β = 92.10 °
B ×4 at 0.0897 0.5917 0.3235
B ×4 at 0.0614 0.7486 0.3497
B ×4 at 0.8363 0.6584 0.3165
B ×4 at 0.8693 0.5155 0.2724
B ×4 at 0.2968 0.6795 0.3087
B ×4 at 0.8322 0.8049 0.2962
B ×4 at 0.2376 0.6178 0.5685
B ×4 at 0.9390 0.7968 0.5757
B ×4 at 0.7651 0.5657 0.5373
B ×4 at 0.0208 0.9890 0.5010
Pb ×4 at 0.5771 0.7118 0.4943
Pb ×4 at 0.6833 0.9341 0.4840
Pb ×4 at 0.2812 0.8813 0.4483
O ×4 at 0.1289 0.5716 0.4945
O ×4 at 0.0534 0.7585 0.5183
O ×4 at 0.7995 0.6439 0.4807
O ×4 at 0.2176 0.6111 0.2374
O ×4 at 0.9804 0.8059 0.2581
O ×4 at 0.7982 0.5896 0.2142
O ×4 at 0.8431 0.5064 0.4458
O ×4 at 0.3222 0.6642 0.4776
O ×4 at 0.8211 0.8190 0.4750
O ×4 at 0.2501 0.6251 0.7316
O ×4 at 0.9308 0.8089 0.7353
O ×4 at 0.8080 0.5574 0.7060
O ×4 at 0.0250 0.5224 0.2532
O ×4 at 0.2112 0.7563 0.3001
O ×4 at 0.7685 0.7288 0.2555
O ×4 at 0.0003 0.6653 0.3112
O ×4 at 0.0052 0.6425 0.9529
O ×4 at 0.8726 1.0000 0.5137
O ×4 at 0.0696 0.9129 0.4737
O ×4 at 0.6044 0.5558 0.5182
Volume 324.9 Å³ per formula unit, formation energy -7082 kJ/mol

---

### Pb6B12O25
Space group R3m (No. 160), 129 atoms in the conventional cell
Cell: a = 11.469 Å, c = 17.358 Å
B ×18 at 0.7729 0.7728 0.5015
B ×9 at 0.1915 0.3831 0.4186
B ×9 at 0.8112 0.6224 0.5869
Pb ×9 at 0.1255 0.8745 0.6680
Pb ×9 at 0.8743 0.1257 0.3311
O ×18 at 0.0621 0.3336 0.4433
O ×18 at 0.9413 0.6718 0.5632
O ×9 at 0.8900 0.1100 0.4624
O ×9 at 0.1007 0.8993 0.5378
O ×9 at 0.9099 0.8197 0.6990
O ×9 at 0.0919 0.1838 0.3047
O ×3 at 0.0000 0.0000 0.4261
Volume 659.0 Å³ per formula unit, formation energy -9078 kJ/mol

---

### PbB8O15
Space group P2_1/c (No. 14), 96 atoms in the conventional cell
Cell: a = 8.049 Å, b = 12.580 Å, c = 12.588 Å, β = 128.58 °
B ×4 at 0.1590 0.1710 0.4058
B ×4 at 0.5689 0.8020 0.3337
B ×4 at 0.0769 0.9535 0.3522
B ×4 at 0.6599 0.9806 0.4223
B ×4 at 0.9140 0.6810 0.4808
B ×4 at 0.8942 0.5664 0.6285
B ×4 at 0.7999 0.2438 0.2956
B ×4 at 0.2713 0.2107 0.2616
Pb ×4 at 0.3329 0.6796 0.4902
O ×4 at 0.7832 0.7784 0.4681
O ×4 at 0.5302 0.9150 0.3223
O ×4 at 0.4240 0.2703 0.2738
O ×4 at 0.8931 0.6691 0.3589
O ×4 at 0.9441 0.1890 0.2925
O ×4 at 0.5971 0.2438 0.1773
O ×4 at 0.8334 0.5901 0.5054
O ×4 at 0.9065 0.4369 0.2515
O ×4 at 0.1369 0.7035 0.5900
O ×4 at 0.7372 0.5432 0.6425
O ×4 at 0.1925 0.0503 0.4416
O ×4 at 0.8524 0.9599 0.2895
O ×4 at 0.3040 0.2021 0.3820
O ×4 at 0.1908 0.8671 0.4567
O ×4 at 0.6647 0.0886 0.4070
Volume 249.1 Å³ per formula unit, formation energy -5273 kJ/mol